Relaxed crystal structures (computed, ±5 kJ/mol per atom)

### CdGeP2
Space group I-42d (No. 122), 16 atoms in the conventional cell
Cell: a = 5.720 Å, c = 10.782 Å
Cd ×4 at 0.0000 0.0000 0.5000; neighbours 4 P at 2.55 Å
Ge ×4 at 0.5000 0.0000 0.7500; neighbours 4 P at 2.33 Å
P ×8 at 0.7500 0.7173 0.3750; neighbours 2 Ge at 2.33 Å, 2 Cd at 2.55 Å
Volume 88.2 Å³ per formula unit, formation energy −54 kJ/mol

---

### Rh3Ge
Space group P6_3/mmc (No. 194), 8 atoms in the conventional cell
Cell: a = 5.418 Å, c = 4.296 Å
Ge ×2 at 0.6667 0.3333 0.2500; neighbours 12 Rh at 2.66–2.71 Å
Rh ×6 at 0.3339 0.1669 0.7500; neighbours 4 Ge at 2.66–2.71 Å, 8 Rh at 2.66–2.71 Å
Volume 54.6 Å³ per formula unit, formation energy −96 kJ/mol

---

### TlTiV4S8
Space group C2/m (No. 12), 28 atoms in the conventional cell
Cell: a = 17.737 Å, b = 3.306 Å, c = 8.494 Å, β = 104.67 °
Ti ×2 at 0.5000 0.5000 0.0000; neighbours 6 S at 2.41–2.43 Å
Tl ×2 at 0.0000 0.5000 0.5000; neighbours 10 S at 3.21–3.39 Å
V ×4 at 0.2107 0.5000 0.3602; neighbours 6 S at 2.29–2.49 Å
V ×4 at 0.1587 0.5000 0.9902; neighbours 6 S at 2.36–2.47 Å
S ×4 at 0.3392 0.5000 0.4997; neighbours 3 V at 2.29–2.34 Å, 2 Tl at 3.30 Å
S ×4 at 0.2580 0.5000 0.8328; neighbours 5 V at 2.46–2.49 Å
S ×4 at 0.4140 0.5000 0.1815; neighbours 2 V at 2.36 Å, 1 Ti at 2.43 Å, 2 Tl at 3.21 Å
S ×4 at 0.0781 0.5000 0.1745; neighbours 2 V at 2.37–2.48 Å, 2 Ti at 2.41 Å, 1 Tl at 3.39 Å
Volume 240.9 Å³ per formula unit, formation energy −1526 kJ/mol

---

### TlSmW2O8
Space group C2/c (No. 15), 48 atoms in the conventional cell
Cell: a = 10.697 Å, b = 10.559 Å, c = 7.537 Å, β = 130.46 °
Sm ×4 at 0.0000 0.2280 0.7500; neighbours 8 O at 2.32–2.68 Å
Tl ×4 at 0.0000 0.2072 0.2500; neighbours 8 O at 2.80–3.00 Å
W ×8 at 0.1946 0.5017 0.2331; neighbours 6 O at 1.78–2.28 Å
O ×8 at 0.2683 0.6583 0.3676; neighbours 1 W at 1.83 Å, 2 Sm at 2.39–2.68 Å
O ×8 at 0.3716 0.5766 0.8116; neighbours 1 W at 1.78 Å, 1 Sm at 2.34 Å, 1 Tl at 2.97 Å
O ×8 at 0.0253 0.6066 0.4744; neighbours 2 W at 1.95–2.10 Å, 1 Sm at 2.32 Å, 1 Tl at 3.00 Å
O ×8 at 0.1879 0.5716 0.9409; neighbours 2 W at 1.79–2.28 Å, 2 Tl at 2.80–2.92 Å
Volume 162.0 Å³ per formula unit, formation energy −2904 kJ/mol